Relaxed crystal structure (calculated, from a machine-learned potential, ±0.05 eV per atom)

### Li2YIn
Space group F-43m (No. 216), 16 atoms in the conventional cell
Cell: a = 7.056 Å
Li ×4 at 0.2500 0.2500 0.7500
Li ×4 at 0.5000 0.0000 0.5000
Y ×4 at 0.2500 0.2500 0.2500
In ×4 at 0.0000 0.0000 0.5000
Volume 87.8 Å³ per formula unit, formation energy -1.12 eV per formula unit

* * *

Relaxed crystal structures

Li2YbIn
Space group Fm-3m (No. 225), 16 atoms in the conventional cell
Cell: a = 6.996 Å
Li ×8 at 0.2500 0.2500 0.7500; neighbours 4 In at 3.03 Å, 4 Yb at 3.03 Å
Yb ×4 at 0.0000 0.5000 0.0000; neighbours 8 Li at 3.03 Å, 6 In at 3.50 Å
In ×4 at 0.0000 0.0000 0.0000; neighbours 8 Li at 3.03 Å, 6 Yb at 3.50 Å
Volume 85.6 Å³ per formula unit, formation energy -1.10 eV per formula unit

LiYb2In
Space group Fm-3m (No. 225), 16 atoms in the conventional cell
Cell: a = 7.647 Å
Li ×4 at 0.0000 0.5000 0.5000; neighbours 8 Yb at 3.31 Å
Yb ×8 at 0.2500 0.2500 0.2500; neighbours 4 Li at 3.31 Å, 4 In at 3.31 Å, 6 Yb at 3.82 Å
In ×4 at 0.5000 0.5000 0.5000; neighbours 8 Yb at 3.31 Å
Volume 111.8 Å³ per formula unit, formation energy -1.19 eV per formula unit